## Crystal structures (calculated, ±0.03 eV/atom)

Li2Cr2V5O12
Space group P2_1 (No. 4), 42 atoms in the conventional cell
Cell: a = 4.960 Å, b = 8.833 Å, c = 9.604 Å, β = 102.18 °
Li ×2 at 0.5099 0.9200 0.2585
Li ×2 at 0.2546 0.5830 0.4977
V ×2 at 0.7572 0.9163 0.9987
V ×2 at 0.2484 0.9375 0.5047
V ×2 at 0.0156 0.7381 0.2610
V ×2 at 0.4846 0.7470 0.7415
V ×2 at 0.7510 0.5695 0.0067
Cr ×2 at 0.7547 0.7552 0.5061
Cr ×2 at 0.2490 0.7396 0.9966
O ×2 at 0.8948 0.9045 0.3856
O ×2 at 0.1318 0.8947 0.1163
O ×2 at 0.1381 0.7708 0.6174
O ×2 at 0.5935 0.9101 0.6124
O ×2 at 0.8561 0.7382 0.8897
O ×2 at 0.3797 0.8991 0.8857
O ×2 at 0.3680 0.7727 0.3835
O ×2 at 0.8817 0.6010 0.3900
O ×2 at 0.1280 0.5832 0.1160
O ×2 at 0.6430 0.7502 0.1172
O ×2 at 0.6197 0.5963 0.6176
O ×2 at 0.3838 0.5822 0.8815
Volume 205.7 Å³ per formula unit, formation energy -2.411 eV/atom

---

Li2CrV3O8
Space group C2/m (No. 12), 28 atoms in the conventional cell
Cell: a = 9.976 Å, b = 5.866 Å, c = 5.916 Å, β = 126.33 °
Li ×4 at 0.3752 0.5000 0.1252
V ×4 at 0.2500 0.2500 0.5000
V ×2 at 0.5000 0.0000 0.0000
Cr ×2 at 0.0000 0.5000 0.5000
O ×4 at 0.2437 0.5000 0.2706
O ×8 at 0.0165 0.2720 0.2689
O ×4 at 0.2447 0.5000 0.7168
Volume 139.4 Å³ per formula unit, formation energy -2.484 eV/atom

---

Li2CrV3O8
Space group P-1 (No. 2), 14 atoms in the conventional cell
Cell: a = 5.753 Å, b = 5.788 Å, c = 5.842 Å, α = 60.84 °, β = 61.11 °, γ = 60.40 °
Li ×1 at 0.5000 0.0000 0.5000
Li ×1 at 0.0000 0.5000 0.5000
V ×1 at 0.5000 0.0000 0.0000
V ×1 at 0.0000 0.5000 0.0000
V ×1 at 0.5000 0.5000 0.0000
Cr ×1 at 0.0000 0.0000 0.0000
O ×2 at 0.2669 0.2587 0.2230
O ×2 at 0.2728 0.7692 0.2080
O ×2 at 0.7637 0.7627 0.2187
O ×2 at 0.2525 0.7310 0.7941
Volume 140.0 Å³ per formula unit, formation energy -2.405 eV/atom

---

Li9Cr7V12O48
Space group P1 (No. 1), 76 atoms in the conventional cell
Cell: a = 4.942 Å, b = 10.060 Å, c = 16.807 Å, α = 89.82 °, β = 88.96 °, γ = 89.77 °
Li: neighbours 5 to 6 O at 1.92–2.40 Å
V: neighbours 4 to 5 O at 1.60–2.72 Å
Cr: neighbours 6 O at 1.72–2.05 Å
O: neighbours 1 to 2 V at 1.60–2.72 Å, 0 to 2 Cr at 1.72–2.05 Å, 0 to 2 Li at 1.92–2.40 Å
Volume 835.5 Å³ per formula unit, formation energy -2.278 eV/atom

## Crystal structures (±0.7 kcal/mol per atom)

### Li2CrVO4
Space group C2/c (No. 15), 32 atoms in the conventional cell
Cell: a = 10.139 Å, b = 5.809 Å, c = 5.020 Å, β = 109.18 °
Li ×8; neighbours 6 O at 2.09–2.15 Å
V ×4; neighbours 6 O at 2.01 Å
Cr ×4; neighbours 6 O at 1.99 Å
O ×8; neighbours 1 Cr at 2.00 Å, 2 V at 2.01 Å, 3 Li at 2.09–2.14 Å
O ×8; neighbours 2 Cr at 1.99 Å, 1 V at 2.01 Å, 3 Li at 2.10–2.15 Å
Volume 69.8 Å³ per formula unit, formation energy -454 kcal/mol

### Li3Cr2V2O8
Space group P-1 (No. 2), 15 atoms in the conventional cell
Cell: a = 5.761 Å, b = 5.790 Å, c = 5.799 Å, α = 60.22 °, β = 60.28 °, γ = 60.84 °
Li ×1; neighbours 6 O at 2.07–2.13 Å
Li ×1; neighbours 6 O at 2.11–2.21 Å
Li ×1; neighbours 6 O at 2.09–2.14 Å
V ×1; neighbours 6 O at 1.91–1.98 Å
V ×1; neighbours 6 O at 1.97–2.05 Å
Cr ×1; neighbours 6 O at 1.96–1.98 Å
Cr ×1; neighbours 6 O at 1.99 Å
O ×2; neighbours 2 Cr at 1.96–1.99 Å, 1 V at 1.97 Å, 2 Li at 2.11–2.13 Å
O ×2; neighbours 2 V at 1.91–2.01 Å, 1 Cr at 1.98 Å, 2 Li at 2.13–2.21 Å
O ×2; neighbours 2 Cr at 1.96–2.00 Å, 1 V at 1.97 Å, 2 Li at 2.11–2.14 Å
O ×2; neighbours 2 V at 1.98–2.05 Å, 1 Cr at 1.99 Å, 3 Li at 2.07–2.14 Å
Volume 138.1 Å³ per formula unit, formation energy -835 kcal/mol

### Li3CrV2O6
Space group C2/m (No. 12), 24 atoms in the conventional cell
Cell: a = 12.769 Å, b = 2.899 Å, c = 5.847 Å, β = 103.81 °
Li ×2; neighbours 6 O at 2.11–2.13 Å
Li ×4; neighbours 6 O at 2.09–2.17 Å
V ×4; neighbours 6 O at 2.01 Å
Cr ×2; neighbours 6 O at 1.99 Å
O ×4; neighbours 1 Cr at 2.00 Å, 2 V at 2.01 Å, 3 Li at 2.11–2.17 Å
O ×4; neighbours 3 V at 2.01 Å, 3 Li at 2.11 Å
O ×4; neighbours 2 Cr at 1.99 Å, 1 V at 2.02 Å, 3 Li at 2.09–2.13 Å
Volume 105.1 Å³ per formula unit, formation energy -687 kcal/mol

### Li2Cr3VO8
Space group P6_3mc (No. 186), 28 atoms in the conventional cell
Cell: a = 5.779 Å, c = 9.204 Å
Li ×2; neighbours 4 O at 1.88–1.95 Å
Li ×2; neighbours 4 O at 1.72–1.96 Å
V ×2; neighbours 6 O at 1.81–2.03 Å
Cr ×6; neighbours 6 O at 1.92–2.08 Å
O ×2; neighbours 1 Li at 1.88 Å, 3 Cr at 1.92 Å
O ×2; neighbours 1 Li at 1.72 Å, 3 Cr at 1.92 Å
O ×6; neighbours 1 V at 1.81 Å, 1 Li at 1.96 Å, 2 Cr at 2.08 Å
O ×6; neighbours 2 Cr at 1.94 Å, 1 Li at 1.95 Å, 1 V at 2.03 Å
Volume 133.1 Å³ per formula unit, formation energy -757 kcal/mol
Same arrangement of atoms: Li2Co3SbO8, Li2Co3TiO8, Li2Co3FeO8, Li2Cr3SbO8